Crystal structures (computed, ±1.2 kcal/mol per atom)

### K2MgH12S2O14
Space group P2_1/c (No. 14), 62 atoms in the conventional cell
Cell: a = 6.088 Å, b = 12.075 Å, c = 8.972 Å, β = 104.21 °
K ×4 at 0.3400 0.8404 0.1331; neighbours 8 O at 2.69–3.32 Å
Mg ×2 at 0.0000 0.0000 0.5000; neighbours 6 O at 2.01–2.10 Å
H ×4 at 0.3427 0.4400 0.8959; neighbours 1 O at 0.98 Å
H ×4 at 0.6620 0.6449 0.9735; neighbours 1 O at 0.98 Å
H ×4 at 0.9265 0.6016 0.7323; neighbours 1 O at 0.98 Å
H ×4 at 0.9978 0.6917 0.8589; neighbours 1 O at 0.98 Å
H ×4 at 0.6780 0.4149 0.7779; neighbours 1 O at 0.98 Å
H ×4 at 0.9091 0.3768 0.7474; neighbours 1 O at 0.98 Å
S ×4 at 0.7211 0.8667 0.9130; neighbours 4 O at 1.47 Å
O ×4 at 0.7444 0.5771 0.5610; neighbours 1 S at 1.47 Å, 2 K at 2.87–3.32 Å
O ×4 at 0.8321 0.1082 0.3286; neighbours 2 H at 0.98 Å, 1 Mg at 2.08 Å, 1 K at 3.04 Å
O ×4 at 0.9686 0.1159 0.6674; neighbours 2 H at 0.98 Å, 1 Mg at 2.10 Å, 1 K at 2.94 Å
O ×4 at 0.2970 0.0692 0.4921; neighbours 2 H at 0.98 Å, 1 Mg at 2.01 Å
O ×4 at 0.0541 0.3296 0.6039; neighbours 1 S at 1.48 Å, 1 K at 2.79 Å
O ×4 at 0.4315 0.2701 0.5969; neighbours 1 S at 1.48 Å, 2 K at 2.82–2.89 Å
O ×4 at 0.6189 0.9441 0.7875; neighbours 1 S at 1.48 Å, 1 K at 2.69 Å
Volume 319.7 Å³ per formula unit, formation energy -1135 kcal/mol

---

### K2MgH8S2O12
Space group P2_1/c (No. 14), 100 atoms in the conventional cell
Cell: a = 9.790 Å, b = 9.432 Å, c = 11.731 Å, β = 95.23 °
K ×4 at 0.2394 0.7574 0.3322; neighbours 11 O at 2.74–3.54 Å
K ×4 at 0.2622 0.2324 0.3337; neighbours 9 O at 2.65–3.19 Å
Mg ×2 at 0.5000 0.5000 0.5000; neighbours 6 O at 2.01–2.08 Å
Mg ×2 at 0.0000 0.5000 0.0000; neighbours 6 O at 2.06–2.08 Å
H ×4 at 0.7735 0.5147 0.5538; neighbours 1 O at 0.98 Å
H ×4 at 0.7653 0.4852 0.4238; neighbours 1 O at 0.98 Å
H ×4 at 0.5475 0.2210 0.4463; neighbours 1 O at 0.98 Å
H ×4 at 0.4698 0.2210 0.5594; neighbours 1 O at 0.98 Å
H ×4 at 0.7714 0.1356 0.4099; neighbours 1 O at 0.98 Å
H ×4 at 0.1093 0.7552 0.5800; neighbours 1 O at 0.98 Å
H ×4 at 0.2264 0.1373 0.5793; neighbours 1 O at 0.98 Å
H ×4 at 0.1020 0.2370 0.5790; neighbours 1 O at 0.98 Å
S ×4 at 0.9811 0.5075 0.2866; neighbours 4 O at 1.47 Å
S ×4 at 0.4560 0.4943 0.2077; neighbours 4 O at 1.46–1.48 Å
O ×4 at 0.9544 0.8448 0.8179; neighbours 1 S at 1.47 Å, 2 K at 2.74–2.94 Å
O ×4 at 0.4444 0.0150 0.8315; neighbours 1 S at 1.47 Å, 1 Mg at 2.01 Å, 2 K at 2.98–3.26 Å
O ×4 at 0.4013 0.5073 0.8179; neighbours 1 S at 1.46 Å, 2 K at 2.65–2.74 Å
O ×4 at 0.0627 0.5118 0.8365; neighbours 1 S at 1.48 Å, 1 Mg at 2.07 Å, 2 K at 2.78–3.02 Å
O ×4 at 0.1281 0.0226 0.8097; neighbours 1 S at 1.47 Å, 2 K at 2.66–2.86 Å
O ×4 at 0.8987 0.4099 0.3513; neighbours 1 S at 1.48 Å, 1 K at 2.83 Å
O ×4 at 0.1399 0.3391 0.0346; neighbours 2 H at 0.98 Å, 1 Mg at 2.06 Å, 1 K at 2.82 Å
O ×4 at 0.8580 0.3416 0.9546; neighbours 2 H at 0.98 Å, 1 Mg at 2.08 Å, 2 K at 2.87–3.54 Å
O ×4 at 0.5173 0.2192 0.0072; neighbours 2 H at 0.98 Å, 1 Mg at 2.08 Å, 2 K at 2.92–3.11 Å
O ×4 at 0.7100 0.9852 0.9848; neighbours 2 H at 0.98 Å, 1 Mg at 2.08 Å, 2 K at 3.19–3.35 Å
O ×4 at 0.6119 0.1270 0.3354; neighbours 1 S at 1.48 Å, 1 K at 2.83 Å
O ×4 at 0.3824 0.1291 0.6529; neighbours 1 S at 1.48 Å, 1 K at 2.84 Å
Volume 269.7 Å³ per formula unit, formation energy -980 kcal/mol

---

### K4Mg2H16S4O23
Space group P1 (No. 1), 49 atoms in the conventional cell
Cell: a = 7.488 Å, b = 7.507 Å, c = 9.749 Å, α = 84.84 °, β = 87.46 °, γ = 77.51 °
K ×1 at 0.4275 0.8957 0.7350; neighbours 10 O at 2.69–3.53 Å
K ×1 at 0.8983 0.4427 0.7494; neighbours 9 O at 2.67–3.40 Å
K ×1 at 0.1050 0.5568 0.2414; neighbours 9 O at 2.65–3.28 Å
K ×1 at 0.5767 0.0964 0.2483; neighbours 8 O at 2.65–3.35 Å
Mg ×1 at 0.0005 0.9952 0.9994; neighbours 6 O at 2.01–2.14 Å
Mg ×1 at 0.5037 0.5001 0.4988; neighbours 6 O at 2.06–2.09 Å
H ×1 at 0.9989 0.9150 0.2911; neighbours 1 O at 0.97 Å
H ×1 at 0.9008 0.9437 0.7290; neighbours 1 O at 0.99 Å
H ×1 at 0.3441 0.8141 0.3869; neighbours 1 O at 0.98 Å
H ×1 at 0.3506 0.7848 0.0377; neighbours 1 O at 0.98 Å
H ×1 at 0.4547 0.7210 0.2650; neighbours 1 O at 0.98 Å
H ×1 at 0.2354 0.6731 0.9579; neighbours 1 O at 0.98 Å
H ×1 at 0.1688 0.6655 0.5746; neighbours 1 O at 0.98 Å
H ×1 at 0.2599 0.5595 0.7093; neighbours 1 O at 0.98 Å
H ×1 at 0.7188 0.4369 0.2738; neighbours 1 O at 0.98 Å
H ×1 at 0.8238 0.3268 0.3970; neighbours 1 O at 0.98 Å
H ×1 at 0.7633 0.3206 0.0344; neighbours 1 O at 0.98 Å
H ×1 at 0.5426 0.2726 0.7281; neighbours 1 O at 0.98 Å
H ×1 at 0.6503 0.2046 0.9571; neighbours 1 O at 0.98 Å
H ×1 at 0.6649 0.1727 0.6142; neighbours 1 O at 0.99 Å
H ×1 at 0.0477 0.1019 0.2671; neighbours 1 O at 0.98 Å
H ×1 at 0.0496 0.0582 0.7265; neighbours 1 O at 0.97 Å
S ×1 at 0.7628 0.8115 0.4912; neighbours 3 O at 1.52 Å
S ×1 at 0.7157 0.6976 0.0446; neighbours 4 O at 1.45–1.48 Å
S ×1 at 0.2854 0.2973 0.9518; neighbours 4 O at 1.46–1.48 Å
S ×1 at 0.2231 0.2027 0.4784; neighbours 4 O at 1.47 Å
O ×1 at 0.9888 0.9790 0.7878; neighbours 2 H at 0.97 Å, 1 Mg at 2.08 Å, 2 K at 3.24–3.39 Å
O ×1 at 0.8597 0.8003 0.0582; neighbours 1 S at 1.47 Å, 1 Mg at 2.01 Å, 2 K at 2.86–3.35 Å
O ×1 at 0.5475 0.7930 0.1156; neighbours 1 S at 1.48 Å, 1 K at 2.77 Å
O ×1 at 0.9651 0.7294 0.4703; neighbours 1 S at 1.52 Å, 2 K at 2.74–3.40 Å
O ×1 at 0.6795 0.6830 0.9014; neighbours 1 S at 1.45 Å, 2 K at 2.67–2.69 Å
O ×1 at 0.2318 0.7883 0.9987; neighbours 2 H at 0.98 Å, 1 Mg at 2.06 Å, 2 K at 3.04 Å
O ×1 at 0.7490 0.9428 0.6040; neighbours 1 S at 1.53 Å, 1 K at 2.75 Å
O ×1 at 0.6764 0.6572 0.5594; neighbours 1 S at 1.53 Å, 1 Mg at 2.06 Å, 2 K at 2.71–2.90 Å
O ×1 at 0.3836 0.6956 0.3482; neighbours 2 H at 0.98 Å, 1 Mg at 2.07 Å, 1 K at 2.80 Å
O ×1 at 0.2856 0.6251 0.6220; neighbours 2 H at 0.98 Å, 1 Mg at 2.09 Å, 1 K at 2.81 Å
O ×1 at 0.7791 0.5127 0.1155; neighbours 1 S at 1.48 Å, 1 K at 2.87 Å
O ×1 at 0.2200 0.4790 0.8767; neighbours 1 S at 1.48 Å, 1 K at 2.83 Å
O ×1 at 0.6999 0.3717 0.3631; neighbours 2 H at 0.98 Å, 1 Mg at 2.07 Å, 1 K at 2.78 Å
O ×1 at 0.6163 0.2956 0.6455; neighbours 2 H at 0.98 Å, 1 Mg at 2.07 Å, 1 K at 2.85 Å
O ×1 at 0.7667 0.2015 0.0001; neighbours 2 H at 0.98 Å, 1 Mg at 2.07 Å, 2 K at 2.89–3.16 Å
O ×1 at 0.3359 0.3370 0.4328; neighbours 1 S at 1.48 Å, 1 Mg at 2.09 Å, 2 K at 2.77–2.94 Å
O ×1 at 0.0584 0.2456 0.3928; neighbours 1 S at 1.48 Å, 1 K at 2.73 Å
O ×1 at 0.3290 0.3204 0.0925; neighbours 1 S at 1.46 Å, 2 K at 2.65 Å
O ×1 at 0.1707 0.2136 0.6248; neighbours 1 S at 1.47 Å, 2 K at 2.69–2.88 Å
O ×1 at 0.4506 0.1971 0.8802; neighbours 1 S at 1.48 Å, 1 K at 2.81 Å
O ×1 at 0.1393 0.1943 0.9503; neighbours 1 S at 1.47 Å, 1 Mg at 2.01 Å, 2 K at 2.96–3.53 Å
O ×1 at 0.3295 0.0185 0.4558; neighbours 1 S at 1.47 Å, 2 K at 2.79–2.87 Å
O ×1 at 0.0148 0.0063 0.2174; neighbours 2 H at 0.97 Å, 1 Mg at 2.14 Å, 2 K at 3.21–3.28 Å
Volume 532.7 Å³ per formula unit, formation energy -1882 kcal/mol

---

### K2MgH8S2O12
Space group C2/c (No. 15), 200 atoms in the conventional cell
Cell: a = 21.906 Å, b = 9.422 Å, c = 11.764 Å, β = 117.10 °
K ×8 at 0.1196 0.0175 0.7031; neighbours 9 O at 2.66–3.27 Å
K ×8 at 0.3707 0.9919 0.7875; neighbours 10 O at 2.72–3.25 Å
Mg ×4 at 0.5000 0.2487 0.7500; neighbours 6 O at 2.01–2.08 Å
Mg ×4 at 0.2500 0.7500 0.5000; neighbours 6 O at 2.06 Å
H ×8 at 0.1972 0.0156 0.0284; neighbours 1 O at 0.98 Å
H ×8 at 0.1352 0.1163 0.9679; neighbours 1 O at 0.98 Å
H ×8 at 0.1976 0.4969 0.0256; neighbours 1 O at 0.98 Å
H ×8 at 0.1376 0.3889 0.9750; neighbours 1 O at 0.98 Å
H ×8 at 0.0198 0.0300 0.8259; neighbours 1 O at 0.98 Å
H ×8 at 0.0193 0.4694 0.8261; neighbours 1 O at 0.98 Å
H ×8 at 0.1337 0.7273 0.9583; neighbours 1 O at 0.98 Å
H ×8 at 0.1372 0.7585 0.8320; neighbours 1 O at 0.97 Å
S ×8 at 0.0222 0.2537 0.9799; neighbours 4 O at 1.46–1.48 Å
S ×8 at 0.2407 0.7586 0.2047; neighbours 4 O at 1.47 Å
O ×8 at 0.4439 0.6240 0.5359; neighbours 1 S at 1.48 Å, 1 K at 2.84 Å
O ×8 at 0.0595 0.3806 0.9698; neighbours 1 S at 1.48 Å, 1 K at 2.82 Å
O ×8 at 0.1998 0.6595 0.1001; neighbours 1 S at 1.48 Å, 1 K at 2.83 Å
O ×8 at 0.2273 0.9058 0.1583; neighbours 1 S at 1.47 Å, 2 K at 2.74–2.96 Å
O ×8 at 0.4727 0.2494 0.8912; neighbours 1 S at 1.47 Å, 1 Mg at 2.01 Å, 2 K at 3.11–3.14 Å
O ×8 at 0.4511 0.7587 0.8822; neighbours 1 S at 1.46 Å, 2 K at 2.68–2.72 Å
O ×8 at 0.2815 0.7588 0.6947; neighbours 1 S at 1.48 Å, 1 Mg at 2.07 Å, 2 K at 2.81–2.99 Å
O ×8 at 0.3142 0.2715 0.7559; neighbours 1 S at 1.47 Å, 2 K at 2.66–2.86 Å
O ×8 at 0.1780 0.0920 0.9654; neighbours 2 H at 0.98 Å, 1 Mg at 2.07 Å, 1 K at 2.84 Å
O ×8 at 0.1810 0.4113 0.9737; neighbours 2 H at 0.98 Å, 1 Mg at 2.06 Å, 1 K at 2.85 Å
O ×4 at 0.5000 0.4694 0.7500; neighbours 2 H at 0.98 Å, 1 Mg at 2.08 Å, 2 K at 2.95 Å
O ×4 at 0.0000 0.5294 0.7500; neighbours 2 H at 0.98 Å, 1 Mg at 2.07 Å, 2 K at 3.08 Å
O ×8 at 0.1054 0.7522 0.8688; neighbours 2 H at 0.97 Å, 1 Mg at 2.08 Å, 2 K at 3.25–3.27 Å
Volume 270.2 Å³ per formula unit, formation energy -979 kcal/mol